Crystal structure (calculated, machine-learned potential, ±3 kJ/mol per atom)

Sr4Al6SeO12
Space group I-43m (No. 217), 46 atoms in the conventional cell
Cell: a = 9.283 Å
Sr ×8; neighbours 6 O at 2.47–3.01 Å, 1 Se at 3.08 Å
Al ×12; neighbours 4 O at 1.74 Å
Se ×2; neighbours 4 Sr at 3.08 Å
O ×24; neighbours 2 Al at 1.74 Å, 2 Sr at 2.47–3.01 Å
Volume 400.0 Å³ per formula unit, formation energy -7481 kJ/mol
Same arrangement of atoms: Ca4Al6TeO12, Sr4Al6SO12

---

Crystal structures (±0.05 eV/atom)

CsMg6Sb
Space group P1 (No. 1), 8 atoms in the conventional cell
Cell: a = 4.054 Å, b = 6.693 Å, c = 8.890 Å, α = 98.17 °, β = 90.36 °, γ = 90.14 °
Cs ×1 at 0.4942 0.7057 0.4320; neighbours 12 Mg at 3.60–4.63 Å, 2 Sb at 3.60 Å, 2 Cs at 4.05 Å
Mg ×1 at 0.4999 0.1314 0.8907; neighbours 2 Sb at 2.84 Å, 8 Mg at 3.10–3.44 Å, 1 Cs at 4.63 Å
Mg ×1 at 0.4979 0.5825 0.8479; neighbours 2 Sb at 2.92 Å, 6 Mg at 3.10–3.51 Å, 1 Cs at 3.90 Å
Mg ×1 at 0.5094 0.1778 0.2816; neighbours 6 Mg at 3.13–3.50 Å, 2 Cs at 3.60 Å
Mg ×1 at 0.0024 0.4142 0.0818; neighbours 7 Mg at 3.11–3.26 Å, 2 Cs at 3.96–4.02 Å
Mg ×1 at 0.0025 0.8878 0.0903; neighbours 1 Sb at 2.88 Å, 7 Mg at 3.13–3.42 Å, 2 Cs at 3.96–4.01 Å
Mg ×1 at 0.9957 0.2408 0.6115; neighbours 1 Sb at 3.05 Å, 4 Mg at 3.36–3.51 Å, 4 Cs at 4.21–4.23 Å
Sb ×1 at 0.9979 0.8598 0.7640; neighbours 6 Mg at 2.84–3.05 Å, 2 Cs at 3.60 Å
Volume 238.8 Å³ per formula unit, formation energy 0.019 eV/atom

---

Ga2H9P2N2O9F
Space group P2_12_12_1 (No. 19), 100 atoms in the conventional cell
Cell: a = 9.602 Å, b = 9.658 Å, c = 9.931 Å
Ga ×4 at 0.6520 0.5204 0.6793; neighbours 1 F at 1.90 Å, 5 O at 1.95–1.99 Å
Ga ×4 at 0.8961 0.2570 0.6432; neighbours 5 O at 1.85–1.96 Å
P ×4 at 0.5801 0.2007 0.6377; neighbours 4 O at 1.52–1.55 Å
P ×4 at 0.9214 0.4845 0.8638; neighbours 4 O at 1.52–1.55 Å
H ×4 at 0.7639 0.1727 0.2549; neighbours 1 N at 1.04 Å
H ×4 at 0.2450 0.3934 0.5882; neighbours 1 N at 1.02 Å
H ×4 at 0.6412 0.3031 0.0357; neighbours 1 N at 1.03 Å
H ×4 at 0.8493 0.0290 0.2980; neighbours 1 N at 1.03 Å
H ×4 at 0.0343 0.0677 0.9712; neighbours 1 N at 1.02 Å
H ×4 at 0.5480 0.3300 0.8920; neighbours 1 N at 1.03 Å
H ×4 at 0.9731 0.2301 0.9644; neighbours 1 N at 1.02 Å
H ×4 at 0.6765 0.0241 0.2776; neighbours 1 N at 1.03 Å
H ×4 at 0.7092 0.5674 0.9937; neighbours 1 O at 0.98 Å
N ×4 at 0.5471 0.3334 0.9958; neighbours 4 H at 1.02 Å
N ×4 at 0.7582 0.0831 0.3122; neighbours 4 H at 1.02 Å
O ×4 at 0.7330 0.1536 0.6167; neighbours 1 P at 1.55 Å, 1 Ga at 1.88 Å
O ×4 at 0.9463 0.3379 0.8055; neighbours 1 P at 1.55 Å, 1 Ga at 1.86 Å
O ×4 at 0.8085 0.4303 0.5909; neighbours 1 H at 0.98 Å, 2 Ga at 1.94 Å
O ×4 at 0.7681 0.5256 0.8426; neighbours 1 P at 1.54 Å, 1 Ga at 1.97 Å
O ×4 at 0.5736 0.3345 0.7196; neighbours 1 P at 1.53 Å, 1 Ga at 1.99 Å
O ×4 at 0.5222 0.2207 0.4962; neighbours 1 P at 1.52 Å, 1 Ga at 1.85 Å
O ×4 at 0.5073 0.0846 0.7137; neighbours 1 P at 1.52 Å, 1 Ga at 1.96 Å
O ×4 at 0.5442 0.5239 0.5130; neighbours 1 P at 1.52 Å, 1 Ga at 1.95 Å
O ×4 at 0.9794 0.0846 0.7083; neighbours 1 P at 1.53 Å, 1 Ga at 1.96 Å
F ×4 at 0.7107 0.7039 0.6380; neighbours 1 Ga at 1.90 Å
Volume 230.2 Å³ per formula unit, formation energy -1.633 eV/atom

---

Er2ThOF10
Space group I4/mmm (No. 139), 56 atoms in the conventional cell
Cell: a = 8.117 Å, c = 12.031 Å
Er ×8 at 0.7596 0.2404 0.0000; neighbours 8 F at 2.16–2.33 Å
Th ×4 at 0.0000 0.0000 0.7591; neighbours 8 F at 2.25–2.42 Å
O ×4 at 0.0000 0.5000 0.7500
F ×16 at 0.0000 0.2213 0.8943; neighbours 2 Er at 2.33 Å, 1 Th at 2.42 Å
F ×8 at 0.0000 0.6839 0.5000; neighbours 2 Er at 2.16 Å
F ×16 at 0.8320 0.8320 0.6625; neighbours 1 Er at 2.22 Å, 1 Th at 2.25 Å
Volume 198.2 Å³ per formula unit, formation energy -3.881 eV/atom

---

K2HgBiBr6
Space group R3m (No. 160), 30 atoms in the conventional cell
Cell: a = 8.000 Å, c = 19.594 Å
K ×3 at 0.6667 0.3333 0.0823; neighbours 12 Br at 3.98–4.02 Å
K ×3 at 0.3333 0.6667 0.9158; neighbours 12 Br at 3.98–4.02 Å
Hg ×3 at 0.6667 0.3333 0.8334; neighbours 6 Br at 2.81 Å
Bi ×3 at 0.3333 0.6667 0.6668; neighbours 6 Br at 2.85 Å
Br ×9 at 0.5010 0.4990 0.7508; neighbours 1 Hg at 2.81 Å, 1 Bi at 2.85 Å, 4 K at 3.98–4.02 Å
Br ×9 at 0.8321 0.1679 0.9165; neighbours 1 Hg at 2.81 Å, 1 Bi at 2.85 Å, 4 K at 3.98–4.02 Å
Volume 362.0 Å³ per formula unit, formation energy -1.047 eV/atom

---

Cs2KVF6
Space group Fm-3m (No. 225), 40 atoms in the conventional cell
Cell: a = 8.973 Å
Cs ×8 at 0.7500 0.7500 0.7500; neighbours 12 F at 3.19 Å
K ×4 at 0.5000 0.0000 0.0000; neighbours 6 F at 2.55 Å
V ×4 at 0.0000 0.0000 0.0000; neighbours 6 F at 1.94 Å
F ×24 at 0.0000 0.2840 0.5000; neighbours 1 V at 1.94 Å, 1 K at 2.55 Å, 4 Cs at 3.19 Å
Volume 180.6 Å³ per formula unit, formation energy -3.198 eV/atom
Same arrangement of atoms: NdEu2NbO6, Rb2ScInCl6, Ba2SmSbO6, Sr2PrTaO6

---

Gd4Cu5P7
Space group Cm (No. 8), 32 atoms in the conventional cell
Cell: a = 7.579 Å, b = 7.510 Å, c = 10.248 Å, β = 109.28 °
Gd ×4 at 0.1357 0.2582 0.2361; neighbours 7 P at 2.84–3.00 Å, 5 Cu at 3.01–3.21 Å, 4 Gd at 3.63–3.88 Å
Gd ×2 at 0.6256 0.5000 0.7625; neighbours 7 P at 2.86–2.93 Å, 5 Cu at 3.14–3.26 Å, 4 Gd at 3.70–3.88 Å
Gd ×2 at 0.1144 0.5000 0.7634; neighbours 7 P at 2.85–3.10 Å, 5 Cu at 2.90–3.22 Å, 4 Gd at 3.70–3.88 Å
Cu ×2 at 0.7536 0.5000 0.5003; neighbours 4 P at 2.40–2.42 Å, 4 Cu at 2.67 Å, 4 Gd at 3.14–3.21 Å
Cu ×2 at 0.2519 0.5000 0.4979; neighbours 4 P at 2.40–2.46 Å, 4 Cu at 2.67 Å, 4 Gd at 3.12–3.22 Å
Cu ×4 at 0.0028 0.2500 0.4991; neighbours 4 P at 2.41–2.42 Å, 4 Cu at 2.67 Å, 4 Gd at 3.16 Å
Cu ×2 at 0.4428 0.5000 0.0094; neighbours 2 P at 2.35 Å, 4 Gd at 2.90–3.26 Å
P ×4 at 0.8229 0.7534 0.6550; neighbours 4 Cu at 2.40–2.42 Å, 4 Gd at 2.85–2.88 Å
P ×2 at 0.4386 0.5000 0.3422; neighbours 4 Cu at 2.40–2.46 Å, 4 Gd at 2.85–2.87 Å
P ×2 at 0.9297 0.5000 0.3436; neighbours 4 Cu at 2.40–2.43 Å, 4 Gd at 2.84–2.88 Å
P ×2 at 0.9625 0.5000 0.9953; neighbours 2 P at 2.25 Å, 4 Gd at 2.86–3.00 Å
P ×4 at 0.7793 0.2676 0.0025; neighbours 1 P at 2.25 Å, 1 Cu at 2.35 Å, 4 Gd at 2.93–3.10 Å
Volume 275.3 Å³ per formula unit, formation energy -0.937 eV/atom